## Relaxed crystal structures (calculated, ±1.2 kcal/mol per atom)

### ZnCrSi4O10
Space group P4/ncc (No. 130), 64 atoms in the conventional cell, origin choice 2
Cell: a = 7.204 Å, c = 14.710 Å
Zn ×4 at 0.2500 0.7500 0.5000; neighbours 4 O at 2.07 Å
Cr ×4 at 0.2500 0.2500 0.5671; neighbours 4 O at 2.04 Å
Si ×16 at 0.9070 0.4871 0.6447; neighbours 4 O at 1.60 Å
O ×16 at 0.9793 0.3331 0.5746; neighbours 1 Si at 1.60 Å, 1 Cr at 2.04 Å, 1 Zn at 2.07 Å
O ×16 at 0.0022 0.3128 0.3744; neighbours 2 Si at 1.61 Å
O ×8 at 0.4369 0.9369 0.2500; neighbours 2 Si at 1.60 Å
Volume 190.8 Å³ per formula unit, formation energy -1038 kcal/mol

---

### NaCuI3O9
Space group P-1 (No. 2), 28 atoms in the conventional cell
Cell: a = 7.224 Å, b = 7.635 Å, c = 8.223 Å, α = 70.04 °, β = 73.04 °, γ = 81.03 °
Na ×2 at 0.6864 0.7935 0.8620; neighbours 7 O at 2.41–2.74 Å
Cu ×1 at 0.0000 0.0000 0.5000; neighbours 6 O at 1.92–2.40 Å
Cu ×1 at 0.0000 0.0000 0.0000; neighbours 6 O at 1.94–2.38 Å
I ×2 at 0.3001 0.2199 0.5933; neighbours 3 O at 1.77–1.82 Å
I ×2 at 0.2700 0.7289 0.2372; neighbours 3 O at 1.80–1.84 Å
I ×2 at 0.2273 0.6352 0.7959; neighbours 3 O at 1.80 Å
O ×2 at 0.4463 0.7610 0.7122; neighbours 1 I at 1.81 Å, 1 Na at 2.48 Å
O ×2 at 0.4692 0.2982 0.8217; neighbours 1 I at 1.80 Å, 1 Na at 2.41 Å
O ×2 at 0.6949 0.5331 0.4881; neighbours 1 I at 1.77 Å
O ×2 at 0.7869 0.4599 0.9679; neighbours 1 I at 1.80 Å, 1 Na at 2.46 Å
O ×2 at 0.1579 0.2021 0.4497; neighbours 1 I at 1.82 Å, 1 Cu at 1.92 Å, 1 Na at 2.47 Å
O ×2 at 0.7563 0.1367 0.6092; neighbours 1 I at 1.84 Å, 1 Cu at 2.03 Å, 1 Na at 2.74 Å
O ×2 at 0.2569 0.9326 0.0418; neighbours 1 I at 1.83 Å, 1 Cu at 1.94 Å, 1 Na at 2.60 Å
O ×2 at 0.9490 0.1665 0.2090; neighbours 1 I at 1.82 Å, 2 Cu at 2.38–2.40 Å, 1 Na at 2.57 Å
O ×2 at 0.9025 0.7865 0.2110; neighbours 1 I at 1.82 Å, 1 Cu at 1.97 Å
Volume 203.5 Å³ per formula unit, formation energy -214 kcal/mol

---

### Mg2NdHo
Space group Fm-3m (No. 225), 16 atoms in the conventional cell
Cell: a = 7.601 Å
Nd ×4 at 0.5000 0.0000 0.0000; neighbours 8 Mg at 3.29 Å, 6 Ho at 3.80 Å
Ho ×4 at 0.0000 0.0000 0.0000; neighbours 8 Mg at 3.29 Å, 6 Nd at 3.80 Å
Mg ×8 at 0.2500 0.2500 0.7500; neighbours 4 Ho at 3.29 Å, 4 Nd at 3.29 Å
Volume 109.8 Å³ per formula unit, formation energy -10 kcal/mol

---

### LiV2P3O12
Space group C2/c (No. 15), 72 atoms in the conventional cell
Cell: a = 17.529 Å, b = 6.054 Å, c = 7.764 Å, β = 105.51 °
Li ×4 at 0.0000 0.5000 0.0000; neighbours 4 O at 2.05–2.20 Å
V ×8 at 0.6350 0.3326 0.0965; neighbours 6 O at 1.80–2.04 Å
P ×8 at 0.6762 0.8187 0.2187; neighbours 4 O at 1.51–1.57 Å
P ×4 at 0.5000 0.4515 0.7500; neighbours 4 O at 1.53 Å
O ×8 at 0.5276 0.3020 0.9134; neighbours 1 P at 1.53 Å, 1 V at 2.04 Å, 1 Li at 2.05 Å
O ×8 at 0.5683 0.6077 0.7411; neighbours 1 P at 1.54 Å, 1 V at 1.86 Å
O ×8 at 0.6232 0.0214 0.1629; neighbours 1 P at 1.53 Å, 1 V at 1.98 Å, 1 Li at 2.20 Å
O ×8 at 0.6722 0.7437 0.4097; neighbours 1 P at 1.57 Å, 1 V at 1.80 Å
O ×8 at 0.6412 0.6435 0.0796; neighbours 1 P at 1.52 Å, 1 V at 1.89 Å
O ×8 at 0.7370 0.3559 0.2676; neighbours 1 P at 1.51 Å, 1 V at 1.93 Å
Volume 198.5 Å³ per formula unit, formation energy -1026 kcal/mol

## Relaxed crystal structures (±0.05 eV/atom)

Na5Al2Nb2Si3P3O24
Space group P1 (No. 1), 117 atoms in the conventional cell
Cell: a = 8.682 Å, b = 8.683 Å, c = 21.625 Å, α = 89.76 °, β = 89.75 °, γ = 60.08 °
Na: neighbours 6 to 8 O at 2.26–3.04 Å
Nb: neighbours 6 O at 1.85–2.10 Å
Al: neighbours 6 O at 1.79–2.12 Å
Si: neighbours 4 O at 1.56–1.68 Å
P: neighbours 4 O at 1.49–1.57 Å
O: neighbours 0 to 1 P at 1.49–1.57 Å, 0 to 1 Al at 1.79–2.12 Å, 0 to 3 Na at 2.26–3.04 Å, 0 to 1 Si at 1.56–1.68 Å, 0 to 1 Nb at 1.85–2.10 Å
Volume 471.0 Å³ per formula unit, formation energy −2.827 eV/atom

Pr3Ag4Ge4
Space group Immm (No. 71), 22 atoms in the conventional cell
Cell: a = 4.412 Å, b = 7.104 Å, c = 14.636 Å
Pr ×4 at 0.5000 0.5000 0.3711
Pr ×2 at 0.0000 0.5000 0.0000
Ag ×8 at 0.0000 0.8061 0.3321
Ge ×4 at 0.0000 0.5000 0.2167
Ge ×4 at 0.0000 0.6809 0.5000
Volume 229.3 Å³ per formula unit, formation energy −0.622 eV/atom

Eu2CN2Cl2
Space group C2/m (No. 12), 14 atoms in the conventional cell
Cell: a = 9.571 Å, b = 4.204 Å, c = 7.187 Å, β = 98.25 °
Eu ×4 at 0.3187 0.0000 0.7313
C ×2 at 0.5000 0.5000 0.5000
N ×4 at 0.1164 0.0000 0.4463
Cl ×4 at 0.1291 0.5000 0.8502
Volume 143.1 Å³ per formula unit, formation energy −1.760 eV/atom

Ce10Y22O53
Space group P1 (No. 1), 85 atoms in the conventional cell
Cell: a = 9.252 Å, b = 9.261 Å, c = 15.080 Å, α = 90.09 °, β = 90.28 °, γ = 109.50 °
Ce: neighbours 6 to 8 O at 2.16–2.56 Å
Y: neighbours 6 to 7 O at 2.19–2.53 Å
O: neighbours 0 to 4 Y at 2.19–2.53 Å, 0 to 4 Ce at 2.16–2.56 Å
Volume 1218.0 Å³ per formula unit, formation energy −3.892 eV/atom

MnGa2Te4
Space group Pnma (No. 62), 28 atoms in the conventional cell
Cell: a = 27.393 Å, b = 4.188 Å, c = 6.994 Å
Mn ×4 at 0.3096 0.2500 0.8501
Ga ×4 at 0.3509 0.7500 0.4582
Ga ×4 at 0.0472 0.2500 0.5762
Te ×4 at 0.1033 0.7500 0.1045
Te ×4 at 0.6421 0.2500 0.9170
Te ×4 at 0.7669 0.7500 0.8709
Te ×4 at 0.0043 0.7500 0.7474
Volume 200.6 Å³ per formula unit, formation energy −0.468 eV/atom

Li4Co3O7
Space group P-1 (No. 2), 28 atoms in the conventional cell
Cell: a = 4.848 Å, b = 6.308 Å, c = 7.448 Å, α = 86.04 °, β = 77.59 °, γ = 82.67 °
Li ×2 at 0.6551 0.7241 0.2119
Li ×2 at 0.0692 0.8609 0.3513
Li ×1 at 0.5000 0.0000 0.5000
Li ×2 at 0.2124 0.5784 0.0710
Li ×1 at 0.0000 0.0000 0.0000
Co ×2 at 0.5754 0.8590 0.8597
Co ×2 at 0.2858 0.4283 0.4281
Co ×2 at 0.1425 0.7149 0.7168
O ×2 at 0.8854 0.7186 0.9442
O ×2 at 0.6088 0.3056 0.5214
O ×2 at 0.3458 0.8716 0.0991
O ×2 at 0.7352 0.0226 0.2476
O ×2 at 0.4669 0.5915 0.8090
O ×2 at 0.1773 0.1602 0.3788
O ×2 at 0.0381 0.4443 0.6645
Volume 110.2 Å³ per formula unit, formation energy −1.745 eV/atom